Crystal structures (calculated, machine-learned potential, ±1.2 kcal/mol per atom)

MgGa4Ti2O10
Space group P1 (No. 1), 17 atoms in the conventional cell
Cell: a = 5.063 Å, b = 5.576 Å, c = 7.472 Å, α = 108.75 °, β = 91.10 °, γ = 116.93 °
Mg ×1 at 0.1906 0.3892 0.4154; neighbours 6 O at 2.01–2.06 Å
Ti ×1 at 0.9701 0.9394 0.5254; neighbours 6 O at 1.91–2.46 Å
Ti ×1 at 0.9974 0.0007 0.9929; neighbours 6 O at 1.95–2.17 Å
Ga ×1 at 0.3989 0.7997 0.2771; neighbours 6 O at 1.89–2.10 Å
Ga ×1 at 0.3594 0.7355 0.8074; neighbours 6 O at 1.89–2.30 Å
Ga ×1 at 0.6498 0.2850 0.1690; neighbours 5 O at 1.85–2.17 Å
Ga ×1 at 0.6277 0.2645 0.7149; neighbours 6 O at 1.88–2.35 Å
O ×1 at 0.2793 0.8605 0.0614; neighbours 3 Ga at 1.89–2.11 Å, 1 Ti at 2.04 Å
O ×1 at 0.5523 0.7987 0.5392; neighbours 1 Ti at 1.91 Å, 1 Mg at 2.05 Å, 3 Ga at 2.10–2.35 Å
O ×1 at 0.9925 0.5995 0.3375; neighbours 2 Ga at 1.85–1.99 Å, 1 Ti at 2.02 Å, 1 Mg at 2.05 Å
O ×1 at 0.3540 0.3999 0.1689; neighbours 2 Ga at 1.88–2.01 Å, 1 Mg at 2.04 Å, 1 Ti at 2.08 Å
O ×1 at 0.6500 0.6243 0.8485; neighbours 2 Ga at 1.88 Å, 1 Ti at 1.95 Å
O ×1 at 0.0281 0.3722 0.6564; neighbours 2 Ga at 1.89–1.94 Å, 1 Mg at 2.01 Å, 1 Ti at 2.17 Å
O ×1 at 0.3924 0.1603 0.4636; neighbours 2 Ga at 1.97–2.06 Å, 1 Mg at 2.06 Å, 1 Ti at 2.08 Å
O ×1 at 0.8090 0.0277 0.2519; neighbours 2 Ga at 1.93–2.17 Å, 1 Mg at 2.02 Å, 2 Ti at 2.17–2.46 Å
O ×1 at 0.7499 0.1769 0.9284; neighbours 3 Ga at 1.86–2.21 Å, 1 Ti at 2.04 Å
O ×1 at 0.2111 0.9825 0.7588; neighbours 2 Ga at 1.96–2.09 Å, 2 Ti at 1.99–2.07 Å
Volume 174.7 Å³ per formula unit, formation energy -986 kcal/mol

CeSe2
Space group Fdd2 (No. 43), 72 atoms in the conventional cell
Cell: a = 14.330 Å, b = 26.537 Å, c = 5.361 Å
Ce ×8 at 0.7500 0.7500 0.9537; neighbours 8 Se at 2.86–3.08 Å
Ce ×16 at 0.9289 0.6391 0.4270; neighbours 7 Se at 2.79–3.00 Å
Se ×16 at 0.7566 0.6931 0.4529; neighbours 4 Ce at 2.86–3.08 Å
Se ×16 at 0.9266 0.7956 0.0582; neighbours 3 Ce at 2.79–2.97 Å
Se ×16 at 0.8503 0.6525 0.9321; neighbours 4 Ce at 2.90–3.00 Å
Volume 84.9 Å³ per formula unit, formation energy -109 kcal/mol

Li2CoTi4P4O20
Space group P2_1/c (No. 14), 62 atoms in the conventional cell
Cell: a = 7.370 Å, b = 7.221 Å, c = 14.723 Å, β = 120.05 °
Li ×4 at 0.7553 0.9850 0.7443; neighbours 6 O at 2.02–2.31 Å
Ti ×4 at 0.2971 0.2098 0.6271; neighbours 6 O at 1.67–2.30 Å
Ti ×4 at 0.7813 0.2658 0.6196; neighbours 6 O at 1.75–2.17 Å
Co ×2 at 0.0000 0.5000 0.5000; neighbours 6 O at 2.05–2.18 Å
P ×4 at 0.4999 0.6226 0.6247; neighbours 4 O at 1.52–1.56 Å
P ×4 at 0.0046 0.8665 0.6288; neighbours 4 O at 1.52–1.55 Å
O ×4 at 0.5970 0.7461 0.7221; neighbours 1 P at 1.53 Å, 1 Ti at 1.97 Å, 1 Li at 2.02 Å
O ×4 at 0.0950 0.7379 0.7231; neighbours 1 P at 1.52 Å, 1 Ti at 2.03 Å, 1 Li at 2.06 Å
O ×4 at 0.5212 0.1523 0.6311; neighbours 2 Ti at 1.67–2.17 Å, 1 Li at 2.08 Å
O ×4 at 0.0060 0.3435 0.6196; neighbours 2 Ti at 1.75–2.30 Å, 1 Co at 2.07 Å, 1 Li at 2.15 Å
O ×4 at 0.1783 0.9748 0.6245; neighbours 1 P at 1.53 Å, 1 Ti at 1.90 Å
O ×4 at 0.6711 0.5036 0.6256; neighbours 1 P at 1.52 Å, 1 Ti at 1.92 Å
O ×4 at 0.3270 0.4971 0.6239; neighbours 1 P at 1.56 Å, 1 Ti at 2.09 Å, 1 Co at 2.18 Å, 1 Li at 2.31 Å
O ×4 at 0.8441 0.9964 0.6314; neighbours 1 P at 1.53 Å, 1 Ti at 1.99 Å, 1 Li at 2.07 Å
O ×4 at 0.3997 0.7473 0.5289; neighbours 1 P at 1.52 Å, 1 Ti at 1.91 Å
O ×4 at 0.8962 0.7442 0.5290; neighbours 1 P at 1.55 Å, 1 Ti at 2.04 Å, 1 Co at 2.05 Å
Volume 339.1 Å³ per formula unit, formation energy -2008 kcal/mol

Ti3N2O3
Space group Cmc2_1 (No. 36), 32 atoms in the conventional cell
Cell: a = 3.757 Å, b = 9.815 Å, c = 9.894 Å
Ti ×4 at 0.0000 0.3662 0.9409; neighbours 2 N at 1.85–2.17 Å, 4 O at 1.96–2.10 Å, 1 Ti at 2.84 Å
Ti ×4 at 0.0000 0.3666 0.5513; neighbours 3 N at 1.89–1.99 Å, 3 O at 1.90–2.33 Å, 1 Ti at 2.84 Å
Ti ×4 at 0.0000 0.3008 0.2446; neighbours 4 O at 1.93–2.09 Å, 2 N at 1.96–2.04 Å
N ×4 at 0.0000 0.4551 0.3821; neighbours 3 Ti at 1.85–2.04 Å
N ×4 at 0.5000 0.3066 0.5779; neighbours 4 Ti at 1.96–2.17 Å
O ×4 at 0.0000 0.4525 0.1197; neighbours 3 Ti at 1.90–1.96 Å
O ×4 at 0.5000 0.3123 0.9237; neighbours 4 Ti at 1.96–2.16 Å
O ×4 at 0.5000 0.2448 0.2597; neighbours 4 Ti at 1.96–2.33 Å
Volume 91.2 Å³ per formula unit, formation energy -447 kcal/mol

K2MgF4
Space group I4/mmm (No. 139), 14 atoms in the conventional cell
Cell: a = 3.936 Å, c = 13.056 Å
K ×4 at 0.5000 0.5000 0.1476; neighbours 9 F at 2.61–2.78 Å
Mg ×2 at 0.5000 0.5000 0.5000; neighbours 6 F at 1.97–1.99 Å
F ×4 at 0.0000 0.5000 0.0000; neighbours 2 Mg at 1.97 Å, 4 K at 2.75 Å
F ×4 at 0.5000 0.5000 0.3475; neighbours 1 Mg at 1.99 Å, 5 K at 2.61–2.78 Å
Volume 101.1 Å³ per formula unit, formation energy -554 kcal/mol
Same arrangement of atoms: Ba2IrO4, Rb2MnCl4, Rb2FeF4, Ba2RuO4

ZnH36Si4C12N2
Space group P2_1/c (No. 14), 220 atoms in the conventional cell
Cell: a = 12.083 Å, b = 16.890 Å, c = 11.654 Å, β = 115.79 °
Zn ×4 at 0.0142 0.8675 0.2383; neighbours 2 N at 1.82 Å
Si ×4 at 0.7581 0.9362 0.0807; neighbours 1 N at 1.72 Å, 3 C at 1.87 Å
Si ×4 at 0.7983 0.7828 0.2378; neighbours 1 N at 1.73 Å, 3 C at 1.87 Å
Si ×4 at 0.2546 0.8017 0.2576; neighbours 1 N at 1.72 Å, 3 C at 1.87 Å
Si ×4 at 0.2488 0.9379 0.4328; neighbours 1 N at 1.73 Å, 3 C at 1.87 Å
H ×4 at 0.9213 0.9901 0.0265; neighbours 1 C at 1.09 Å
H ×4 at 0.8091 0.0622 0.0059; neighbours 1 C at 1.09 Å
H ×4 at 0.9221 0.0404 0.1603; neighbours 1 C at 1.09 Å
H ×4 at 0.5928 0.8555 0.9148; neighbours 1 C at 1.09 Å
H ×4 at 0.6008 0.9510 0.8579; neighbours 1 C at 1.09 Å
H ×4 at 0.7097 0.8786 0.8681; neighbours 1 C at 1.09 Å
H ×4 at 0.5995 0.9389 0.1640; neighbours 1 C at 1.09 Å
H ×4 at 0.7152 0.0102 0.2411; neighbours 1 C at 1.09 Å
H ×4 at 0.6005 0.0281 0.0856; neighbours 1 C at 1.09 Å
H ×4 at 0.8860 0.8367 0.4579; neighbours 1 C at 1.09 Å
H ×4 at 0.7263 0.8543 0.3788; neighbours 1 C at 1.09 Å
H ×4 at 0.7817 0.7592 0.4407; neighbours 1 C at 1.09 Å
H ×4 at 0.8964 0.6723 0.1756; neighbours 1 C at 1.09 Å
H ×4 at 0.0033 0.7158 0.3196; neighbours 1 C at 1.09 Å
H ×4 at 0.8908 0.6511 0.3216; neighbours 1 C at 1.09 Å
H ×4 at 0.6345 0.7277 0.0379; neighbours 1 C at 1.09 Å
H ×4 at 0.6099 0.7038 0.1727; neighbours 1 C at 1.09 Å
H ×4 at 0.5739 0.7993 0.1058; neighbours 1 C at 1.09 Å
H ×4 at 0.4613 0.8644 0.3445; neighbours 1 C at 1.09 Å
H ×4 at 0.4392 0.8007 0.2166; neighbours 1 C at 1.09 Å
H ×4 at 0.3712 0.8959 0.1863; neighbours 1 C at 1.09 Å
H ×4 at 0.2243 0.6812 0.3626; neighbours 1 C at 1.09 Å
H ×4 at 0.3535 0.6704 0.3305; neighbours 1 C at 1.09 Å
H ×4 at 0.3640 0.7285 0.4608; neighbours 1 C at 1.09 Å
H ×4 at 0.0631 0.7390 0.0983; neighbours 1 C at 1.10 Å
H ×4 at 0.1044 0.8216 0.0324; neighbours 1 C at 1.09 Å
H ×4 at 0.1808 0.7306 0.0484; neighbours 1 C at 1.09 Å
H ×4 at 0.0890 0.9256 0.5127; neighbours 1 C at 1.09 Å
H ×4 at 0.1608 0.0190 0.5513; neighbours 1 C at 1.09 Å
H ×4 at 0.0488 0.0008 0.3962; neighbours 1 C at 1.09 Å
H ×4 at 0.4507 0.8729 0.5534; neighbours 1 C at 1.09 Å
H ×4 at 0.4158 0.9371 0.6519; neighbours 1 C at 1.09 Å
H ×4 at 0.3463 0.8429 0.6136; neighbours 1 C at 1.09 Å
H ×4 at 0.3896 0.0072 0.3620; neighbours 1 C at 1.09 Å
H ×4 at 0.2435 0.0523 0.2973; neighbours 1 C at 1.09 Å
H ×4 at 0.3472 0.0696 0.4578; neighbours 1 C at 1.09 Å
C ×4 at 0.8628 0.0142 0.0680; neighbours 3 H at 1.09 Å, 1 Si at 1.88 Å
C ×4 at 0.6560 0.9019 0.9155; neighbours 3 H at 1.09 Å, 1 Si at 1.87 Å
C ×4 at 0.6593 0.9823 0.1494; neighbours 3 H at 1.09 Å, 1 Si at 1.87 Å
C ×4 at 0.7981 0.8106 0.3932; neighbours 3 H at 1.09 Å, 1 Si at 1.87 Å
C ×4 at 0.9073 0.6979 0.2661; neighbours 3 H at 1.09 Å, 1 Si at 1.88 Å
C ×4 at 0.6395 0.7506 0.1276; neighbours 3 H at 1.09 Å, 1 Si at 1.87 Å
C ×4 at 0.3942 0.8450 0.2503; neighbours 3 H at 1.09 Å, 1 Si at 1.87 Å
C ×4 at 0.3037 0.7122 0.3625; neighbours 3 H at 1.09 Å, 1 Si at 1.87 Å
C ×4 at 0.1408 0.7702 0.0944; neighbours 3 H at 1.09 Å, 1 Si at 1.87 Å
C ×4 at 0.1259 0.9738 0.4771; neighbours 3 H at 1.09 Å, 1 Si at 1.87 Å
C ×4 at 0.3766 0.8932 0.5758; neighbours 3 H at 1.09 Å, 1 Si at 1.87 Å
C ×4 at 0.3132 0.0246 0.3828; neighbours 3 H at 1.09 Å, 1 Si at 1.87 Å
N ×4 at 0.8475 0.8605 0.1751; neighbours 2 Si at 1.72 Å, 1 Zn at 1.82 Å
N ×4 at 0.1817 0.8701 0.3110; neighbours 2 Si at 1.72 Å, 1 Zn at 1.82 Å
Volume 535.4 Å³ per formula unit, formation energy -324 kcal/mol

TlV6S8
Space group P-3 (No. 147), 15 atoms in the conventional cell
Cell: a = 9.177 Å, c = 3.246 Å
Tl ×1 at 0.0000 0.0000 0.5000; neighbours 6 S at 3.09 Å
V ×6 at 0.1165 0.6284 0.2514; neighbours 6 S at 2.33–2.53 Å, 2 V at 2.77 Å
S ×2 at 0.6667 0.3333 0.2489; neighbours 6 V at 2.45 Å
S ×6 at 0.2946 0.9463 0.2471; neighbours 4 V at 2.33–2.53 Å, 1 Tl at 3.09 Å
Volume 236.7 Å³ per formula unit, formation energy -384 kcal/mol
Same arrangement of atoms: SnNb6Se8, SnNb6S8, InV6S8, NaNb6Se8

MgRu2Sn
Space group Cm (No. 8), 8 atoms in the conventional cell
Cell: a = 9.766 Å, b = 2.990 Å, c = 5.153 Å, β = 121.37 °
Mg ×2 at 0.0099 0.0000 0.8426; neighbours 6 Ru at 2.66–2.77 Å, 4 Sn at 2.96–3.00 Å, 2 Mg at 2.99 Å
Sn ×2 at 0.9900 0.5000 0.3278; neighbours 6 Ru at 2.68–2.72 Å, 4 Mg at 2.96–3.00 Å, 2 Sn at 2.99 Å
Ru ×2 at 0.7463 0.5000 0.4331; neighbours 3 Mg at 2.70–2.77 Å, 3 Sn at 2.70 Å, 6 Ru at 2.79–3.18 Å
Ru ×2 at 0.2537 0.5000 0.8965; neighbours 3 Mg at 2.66–2.70 Å, 3 Sn at 2.68–2.71 Å, 6 Ru at 2.79–3.18 Å
Volume 64.2 Å³ per formula unit, formation energy 3 kcal/mol